Relaxed crystal structures (computed, from a machine-learned potential, ±0.05 eV per atom)

### Tb3Ge5
Space group Fdd2 (No. 43), 64 atoms in the conventional cell
Cell: a = 5.728 Å, b = 17.178 Å, c = 13.695 Å
Tb ×16 at 0.0124 0.3318 0.9914; neighbours 10 Ge at 2.93–3.42 Å, 8 Tb at 3.91–4.12 Å
Tb ×8 at 0.7500 0.2500 0.7484; neighbours 10 Ge at 2.95–3.43 Å, 8 Tb at 3.91–4.12 Å
Ge ×16 at 0.4967 0.3371 0.9115; neighbours 3 Ge at 2.54–2.60 Å, 6 Tb at 2.98–3.15 Å
Ge ×16 at 0.0564 0.3163 0.5932; neighbours 2 Ge at 2.54–2.60 Å, 6 Tb at 2.93–3.43 Å
Ge ×8 at 0.0000 0.0000 0.5502; neighbours 2 Ge at 2.56 Å, 6 Tb at 2.95–3.27 Å
Volume 168.5 Å³ per formula unit, formation energy -6.45 eV per formula unit

### LiHo2O3
Space group P-3m1 (No. 164), 6 atoms in the conventional cell
Cell: a = 3.329 Å, c = 7.773 Å
Li ×1 at 0.0000 0.0000 0.5000; neighbours 6 O at 2.32 Å
Ho ×2 at 0.6667 0.3333 0.8183; neighbours 6 O at 2.26–2.39 Å
O ×2 at 0.6667 0.3333 0.3335; neighbours 3 Ho at 2.26 Å, 3 Li at 2.32 Å
O ×1 at 0.0000 0.0000 0.0000; neighbours 6 Ho at 2.39 Å
Volume 74.6 Å³ per formula unit, formation energy -18.41 eV per formula unit
Same arrangement of atoms: Na3BrCl2, PbSn2Se3, Ce2ThS3, K3I2Br

### Y2Te5O13
Space group P-1 (No. 2), 40 atoms in the conventional cell
Cell: a = 6.934 Å, b = 8.590 Å, c = 10.518 Å, α = 88.90 °, β = 86.74 °, γ = 75.01 °
Y ×2 at 0.9974 0.7362 0.2377; neighbours 7 O at 2.20–2.72 Å
Y ×2 at 0.5538 0.5267 0.1791; neighbours 8 O at 2.29–2.58 Å
Te ×2 at 0.2763 0.3924 0.4847; neighbours 3 O at 1.86–1.91 Å
Te ×2 at 0.2913 0.8804 0.9745; neighbours 3 O at 1.87–1.93 Å
Te ×2 at 0.8439 0.1945 0.3635; neighbours 3 O at 1.85–1.94 Å
Te ×2 at 0.4348 0.9025 0.3025; neighbours 4 O at 1.86–2.12 Å
Te ×2 at 0.1213 0.3472 0.1121; neighbours 3 O at 1.86–1.96 Å
O ×2 at 0.4632 0.1928 0.5194; neighbours 2 Te at 1.91–2.12 Å
O ×2 at 0.3125 0.7351 0.2886; neighbours 1 Te at 1.86 Å, 2 Y at 2.28–2.38 Å
O ×2 at 0.0485 0.3485 0.5634; neighbours 1 Te at 1.86 Å, 1 Y at 2.23 Å
O ×2 at 0.3278 0.7427 0.7687; neighbours 1 Te at 1.86 Å, 1 Y at 2.31 Å
O ×2 at 0.1206 0.4914 0.8907; neighbours 1 Te at 1.88 Å, 2 Y at 2.30–2.72 Å
O ×2 at 0.7637 0.5069 0.8131; neighbours 1 Te at 1.86 Å, 2 Y at 2.29–2.35 Å
O ×2 at 0.0639 0.2664 0.2816; neighbours 2 Te at 1.94–1.96 Å
O ×2 at 0.6558 0.0166 0.8751; neighbours 2 Te at 1.93–2.06 Å
O ×2 at 0.3324 0.2230 0.7779; neighbours 1 Te at 1.86 Å, 2 Y at 2.24–2.53 Å
O ×2 at 0.4644 0.6735 0.9967; neighbours 1 Te at 1.89 Å, 2 Y at 2.30–2.58 Å
O ×2 at 0.6627 0.4875 0.3845; neighbours 1 Te at 1.87 Å, 1 Y at 2.32 Å
O ×2 at 0.0601 0.0170 0.6882; neighbours 1 Te at 1.85 Å, 1 Y at 2.20 Å
O ×2 at 0.0610 0.8211 0.0349; neighbours 1 Te at 1.87 Å, 1 Y at 2.30 Å
Volume 302.1 Å³ per formula unit, formation energy -38.87 eV per formula unit

### Dy5Pb4
Space group Pnma (No. 62), 36 atoms in the conventional cell
Cell: a = 8.058 Å, b = 15.394 Å, c = 8.127 Å
Dy ×8 at 0.6273 0.6208 0.1577; neighbours 6 Pb at 3.05–3.21 Å, 10 Dy at 3.56–4.67 Å
Dy ×8 at 0.4700 0.5971 0.6780; neighbours 7 Pb at 3.13–3.75 Å, 11 Dy at 3.69–4.71 Å
Dy ×4 at 0.7957 0.7500 0.4966; neighbours 6 Pb at 3.07–3.24 Å, 8 Dy at 3.56–3.82 Å
Pb ×8 at 0.7154 0.4568 0.9659; neighbours 8 Dy at 3.05–3.75 Å
Pb ×4 at 0.4320 0.7500 0.3790; neighbours 8 Dy at 3.08–3.40 Å, 1 Pb at 3.12 Å
Pb ×4 at 0.6586 0.7500 0.8487; neighbours 8 Dy at 3.07–3.45 Å, 1 Pb at 3.12 Å
Volume 252.0 Å³ per formula unit, formation energy -6.90 eV per formula unit


Relaxed crystal structures (±0.7 kcal/mol per atom)

### Na2Ga4Ti4Si3S9O48
Space group P1 (No. 1), 210 atoms in the conventional cell
Cell: a = 8.376 Å, b = 14.506 Å, c = 21.809 Å, α = 90.27 °, β = 90.16 °, γ = 90.02 °
Na: neighbours 6 to 7 O at 2.29–3.00 Å
Ti: neighbours 6 O at 1.71–2.14 Å
Ga: neighbours 6 O at 1.77–2.22 Å
Si: neighbours 4 O at 1.56–1.69 Å
S: neighbours 4 O at 1.44–1.50 Å
O: neighbours 0 to 1 Si at 1.56–1.69 Å, 0 to 1 Ga at 1.77–2.22 Å, 0 to 1 Ti at 1.71–2.14 Å, 0 to 1 S at 1.44–1.50 Å, 0 to 1 Na at 2.29–3.00 Å
Volume 883.3 Å³ per formula unit, formation energy -3478 kcal/mol

---

### BaYMn2O5
Space group P4/nmm (No. 129), 18 atoms in the conventional cell, origin choice 2
Cell: a = 5.532 Å, c = 7.618 Å
Ba ×2 at 0.7500 0.2500 0.0000; neighbours 12 O at 2.77–3.11 Å
Y ×2 at 0.7500 0.2500 0.5000; neighbours 8 O at 2.40 Å
Mn ×2 at 0.2500 0.2500 0.2756; neighbours 5 O at 1.91–2.04 Å
Mn ×2 at 0.7500 0.7500 0.2553; neighbours 5 O at 2.00–2.08 Å
O ×2 at 0.7500 0.7500 0.9922; neighbours 2 Mn at 2.00–2.04 Å, 4 Ba at 2.77 Å
O ×8 at 0.9912 0.9912 0.6828; neighbours 2 Mn at 1.91–2.08 Å, 2 Y at 2.40 Å, 2 Ba at 3.11 Å
Volume 116.6 Å³ per formula unit, formation energy -595 kcal/mol
Same arrangement of atoms: BaTbMn2O5, BaErMn2O5